Relaxed crystal structure (computed, ±0.05 eV/atom)

NaBH4
Space group Pnma (No. 62), 24 atoms in the conventional cell
Cell: a = 8.290 Å, b = 4.700 Å, c = 7.390 Å
Na ×4 at 0.8419 0.2500 0.3890
B ×4 at 0.3187 0.7500 0.9077
H ×8 at 0.2320 0.9592 0.9015
H ×4 at 0.4064 0.7500 0.7746
H ×4 at 0.3989 0.7500 0.0466
Volume 72.0 Å³ per formula unit, formation energy -0.357 eV/atom